Relaxed crystal structures (computed, machine-learned potential, ±0.07 eV/atom)

### PrOs2CP
Space group Cmcm (No. 63), 20 atoms in the conventional cell
Cell: a = 3.904 Å, b = 10.998 Å, c = 7.065 Å
Pr ×4 at 0.5000 0.4544 0.7500; neighbours 4 C at 2.68 Å, 3 P at 3.03–3.15 Å, 10 Os at 3.20–3.44 Å, 4 Pr at 3.67–3.90 Å
P ×4 at 0.0000 0.2300 0.7500; neighbours 6 Os at 2.43–2.49 Å, 3 Pr at 3.03–3.15 Å
Os ×8 at 0.5000 0.1680 0.5543; neighbours 1 C at 1.89 Å, 3 P at 2.43–2.49 Å, 3 Os at 2.76 Å, 5 Pr at 3.20–3.44 Å
C ×4 at 0.5000 0.0000 0.5000; neighbours 2 Os at 1.89 Å, 4 Pr at 2.68 Å
Volume 75.8 Å³ per formula unit, formation energy -0.491 eV/atom

### TbOs2CP
Space group Cmcm (No. 63), 20 atoms in the conventional cell
Cell: a = 3.805 Å, b = 11.038 Å, c = 6.991 Å
Tb ×4 at 0.5000 0.4558 0.7500; neighbours 4 C at 2.63 Å, 3 P at 3.04–3.13 Å, 10 Os at 3.15–3.47 Å, 4 Tb at 3.63–3.81 Å
P ×4 at 0.0000 0.2310 0.7500; neighbours 6 Os at 2.40–2.45 Å, 3 Tb at 3.04–3.13 Å
Os ×8 at 0.5000 0.1667 0.5535; neighbours 1 C at 1.88 Å, 3 P at 2.40–2.45 Å, 3 Os at 2.75 Å, 5 Tb at 3.15–3.47 Å
C ×4 at 0.5000 0.0000 0.5000; neighbours 2 Os at 1.88 Å, 4 Tb at 2.63 Å
Volume 73.4 Å³ per formula unit, formation energy -0.496 eV/atom

### PrOs2SiC
Space group Cmcm (No. 63), 20 atoms in the conventional cell
Cell: a = 3.947 Å, b = 11.045 Å, c = 7.134 Å
Pr ×4 at 0.0000 0.4512 0.7500; neighbours 4 C at 2.71 Å, 3 Si at 3.08–3.14 Å, 10 Os at 3.23–3.42 Å, 4 Pr at 3.73–3.95 Å
Si ×4 at 0.5000 0.2300 0.7500; neighbours 6 Os at 2.48 Å, 3 Pr at 3.08–3.14 Å
Os ×8 at 0.0000 0.1669 0.5592; neighbours 1 C at 1.89 Å, 3 Si at 2.48 Å, 3 Os at 2.72–2.82 Å, 5 Pr at 3.23–3.42 Å
C ×4 at 0.0000 0.0000 0.5000; neighbours 2 Os at 1.89 Å, 4 Pr at 2.71 Å
Volume 77.8 Å³ per formula unit, formation energy -0.482 eV/atom

### Sc3OsC4
Space group Immm (No. 71), 16 atoms in the conventional cell
Cell: a = 3.307 Å, b = 4.478 Å, c = 12.309 Å
Sc ×2 at 0.5000 0.0000 0.5000; neighbours 8 C at 2.40 Å, 4 Os at 2.78 Å, 10 Sc at 3.25–4.15 Å
Sc ×4 at 0.0000 0.0000 0.8088; neighbours 6 C at 2.33–2.37 Å, 2 Os at 2.88 Å, 10 Sc at 3.14–4.15 Å
Os ×2 at 0.5000 0.0000 0.0000; neighbours 4 C at 2.19 Å, 8 Sc at 2.78–2.88 Å, 2 Os at 3.31 Å
C ×8 at 0.5000 0.3381 0.8715; neighbours 1 C at 1.45 Å, 1 Os at 2.19 Å, 5 Sc at 2.33–2.40 Å
Volume 91.1 Å³ per formula unit, formation energy -0.528 eV/atom

### Sc3OsC4
Space group C2/m (No. 12), 32 atoms in the conventional cell
Cell: a = 12.745 Å, b = 4.476 Å, c = 6.618 Å, β = 105.05 °
Sc ×2 at 0.0000 0.5000 0.0000; neighbours 8 C at 2.40 Å, 4 Os at 2.81 Å, 10 Sc at 3.24–4.15 Å
Sc ×2 at 0.0000 0.5000 0.5000; neighbours 8 C at 2.40 Å, 4 Os at 2.76 Å, 10 Sc at 3.25–4.15 Å
Sc ×4 at 0.8095 0.0000 0.9049; neighbours 6 C at 2.34–2.37 Å, 2 Os at 2.89 Å, 10 Sc at 3.14–4.15 Å
Sc ×4 at 0.8082 0.0000 0.4039; neighbours 6 C at 2.33–2.37 Å, 2 Os at 2.86 Å, 10 Sc at 3.13–4.14 Å
Os ×4 at 0.9998 0.0000 0.2564; neighbours 4 C at 2.19 Å, 8 Sc at 2.76–2.90 Å, 2 Os at 3.22–3.39 Å
C ×8 at 0.8718 0.3379 0.6856; neighbours 1 C at 1.45 Å, 1 Os at 2.19 Å, 5 Sc at 2.33–2.40 Å
C ×8 at 0.8713 0.3382 0.1859; neighbours 1 C at 1.45 Å, 1 Os at 2.19 Å, 5 Sc at 2.34–2.40 Å
Volume 91.1 Å³ per formula unit, formation energy -0.528 eV/atom

### ThOs2SiC
Space group Cmcm (No. 63), 20 atoms in the conventional cell
Cell: a = 3.951 Å, b = 11.140 Å, c = 7.149 Å
Th ×4 at 0.5000 0.4473 0.7500; neighbours 4 C at 2.73 Å, 3 Si at 3.13 Å, 10 Os at 3.21–3.43 Å, 4 Th at 3.76–3.95 Å
Si ×4 at 0.0000 0.2281 0.7500; neighbours 6 Os at 2.49–2.51 Å, 3 Th at 3.13 Å
Os ×8 at 0.5000 0.1661 0.5570; neighbours 1 C at 1.89 Å, 3 Si at 2.49–2.51 Å, 3 Os at 2.76–2.84 Å, 5 Th at 3.21–3.43 Å
C ×4 at 0.5000 0.0000 0.5000; neighbours 2 Os at 1.89 Å, 4 Th at 2.73 Å
Volume 78.7 Å³ per formula unit, formation energy -0.508 eV/atom

### UOs2SiC
Space group Cmcm (No. 63), 20 atoms in the conventional cell
Cell: a = 3.851 Å, b = 11.117 Å, c = 7.040 Å
U ×4 at 0.5000 0.4492 0.2500; neighbours 4 C at 2.67 Å, 3 Si at 3.10–3.12 Å, 10 Os at 3.16–3.43 Å, 4 U at 3.70–3.85 Å
Si ×4 at 0.0000 0.2284 0.2500; neighbours 6 Os at 2.45 Å, 3 U at 3.10–3.12 Å
Os ×8 at 0.5000 0.1661 0.0558; neighbours 1 C at 1.89 Å, 3 Si at 2.45 Å, 3 Os at 2.73–2.79 Å, 5 U at 3.16–3.43 Å
C ×4 at 0.0000 0.5000 0.0000; neighbours 2 Os at 1.89 Å, 4 U at 2.67 Å
Volume 75.3 Å³ per formula unit, formation energy -0.350 eV/atom

### YOs2SiC
Space group Cmcm (No. 63), 20 atoms in the conventional cell
Cell: a = 3.852 Å, b = 11.030 Å, c = 7.066 Å
Y ×4 at 0.5000 0.4528 0.2500; neighbours 4 C at 2.66 Å, 3 Si at 3.08–3.11 Å, 10 Os at 3.19–3.44 Å, 4 Y at 3.68–3.85 Å
Si ×4 at 0.0000 0.2318 0.2500; neighbours 6 Os at 2.45 Å, 3 Y at 3.08–3.11 Å
Os ×8 at 0.5000 0.1660 0.0583; neighbours 1 C at 1.88 Å, 3 Si at 2.45 Å, 3 Os at 2.71–2.80 Å, 5 Y at 3.19–3.44 Å
C ×4 at 0.0000 0.5000 0.0000; neighbours 2 Os at 1.88 Å, 4 Y at 2.66 Å
Volume 75.1 Å³ per formula unit, formation energy -0.497 eV/atom